Polymorphs of LiPO3 (calculated, machine-learned potential, ±0.8 kcal/mol)

1) P2/c, 56.6 Å³ per formula unit, energy above the lowest 0.0 kcal/mol; a = 13.042 Å, b = 5.366 Å, c = 19.288 Å, β = 123.0 °
   Li: 4 O at 1.89–2.00 Å
   P: 4 O at 1.48–1.60 Å
   O: 1 to 2 P at 1.48–1.60 Å, 0 to 2 Li at 1.89–2.00 Å

2) P2_1/c, 58.2 Å³ per formula unit, energy above the lowest 0.5 kcal/mol; a = 5.317 Å, b = 16.891 Å, c = 8.741 Å, β = 117.2 °
   Li: 4 to 5 O at 1.90–2.48 Å
   P: 4 O at 1.48–1.60 Å
   O: 1 to 2 P at 1.48–1.60 Å, 0 to 3 Li at 1.90–2.48 Å

---

Polymorphs of LiPbBi3WClO8 (±2 kcal/mol)

1) P1, 236.1 Å³ per formula unit, relative energy 6.1 kcal/mol; a = 3.839 Å, b = 3.910 Å, c = 15.746 Å, α = 92.8 °, β = 90.6 °, γ = 90.0 °
   Li: 4 O at 1.92–1.98 Å
   Bi: 4 O at 2.15–2.88 Å, 0 to 4 Cl at 3.31–3.37 Å
   Pb: 8 O at 2.37–3.06 Å
   W: 6 O at 1.77–2.13 Å
   Cl: 7 Bi at 3.31–3.37 Å
   O: 0 to 2 W at 1.77–2.13 Å, 0 to 3 Bi at 2.15–2.88 Å, 0 to 4 Pb at 2.37–3.06 Å, 0 to 2 Li at 1.92–1.98 Å

2) P1, 250.2 Å³ per formula unit, relative energy 26.3 kcal/mol; a = 3.898 Å, b = 3.918 Å, c = 16.382 Å, α = 89.4 °, β = 89.7 °, γ = 89.4 °
   Li: 2 Cl at 2.34 Å
   Bi: 4 to 7 O at 2.13–2.89 Å
   Pb: 7 O at 2.41–2.90 Å
   W: 6 O at 1.80–2.07 Å
   Cl: 2 Li at 2.34 Å
   O: 0 to 2 W at 1.80–2.07 Å, 0 to 4 Bi at 2.13–2.89 Å, 0 to 3 Pb at 2.41–2.90 Å

3) Cm, 226.2 Å³ per formula unit, relative energy 0.0 kcal/mol; a = 5.587 Å, b = 5.543 Å, c = 14.613 Å, β = 91.6 °
   Li: 4 O at 1.97 Å
   Bi: 4 to 5 O at 2.14–2.72 Å, 0 to 4 Cl at 3.26–3.37 Å
   Pb: 7 O at 2.37–3.06 Å
   W: 6 O at 1.78–2.01 Å
   Cl: 6 Bi at 3.26–3.37 Å
   O: 0 to 2 W at 1.78–2.01 Å, 0 to 4 Bi at 2.14–2.72 Å, 0 to 2 Li at 1.97 Å, 0 to 3 Pb at 2.37–3.06 Å

---

Polymorphs of LiPbFeO3 (±0.9 kcal/mol)

A) R3m, 69.7 Å³ per formula unit, energy above the lowest 21.5 kcal/mol
   Li: 3 O at 1.90 Å
   Fe: 6 O at 2.05–2.08 Å
   Pb: 9 O at 2.29–2.95 Å
   O: 1 Li at 1.90 Å, 2 Fe at 2.05–2.08 Å, 3 Pb at 2.29–2.95 Å
B) Cm, 72.6 Å³ per formula unit, energy above the lowest 0.0 kcal/mol
   Li: 5 O at 1.98–2.18 Å
   Fe: 5 O at 1.92–2.02 Å
   Pb: 7 O at 2.36–3.04 Å
   O: 2 Fe at 1.93–1.97 Å, 2 Li at 2.04 Å, 1 Pb at 2.55 Å
   O: 1 Fe at 1.92 Å, 1 Li at 2.08 Å, 4 Pb at 2.36–3.04 Å
   O: 2 Li at 1.98–2.18 Å, 2 Fe at 2.02 Å, 2 Pb at 2.40–2.99 Å

---

Polymorphs of LiPbRuO3

a) Cm, 74.3 Å³ per formula unit, energy above the lowest 0.0 kcal/mol
   Li: 5 O at 1.95–2.35 Å
   Ru: 5 O at 1.93–2.09 Å
   Pb: 5 O at 2.34–2.91 Å
   O: 2 Ru at 1.93 Å, 2 Li at 2.03–2.35 Å, 2 Pb at 2.83–2.91 Å
   O: 2 Ru at 1.96–2.09 Å, 2 Li at 2.01 Å, 1 Pb at 2.79 Å
   O: 1 Li at 1.95 Å, 1 Ru at 2.05 Å, 2 Pb at 2.34 Å

b) R3m, 70.9 Å³ per formula unit, energy above the lowest 9.0 kcal/mol
   Li: 3 O at 1.92 Å
   Ru: 6 O at 2.08 Å
   Pb: 9 O at 2.30–2.95 Å
   O: 1 Li at 1.92 Å, 2 Ru at 2.08 Å, 3 Pb at 2.30–2.95 Å